Lowest-energy products of mixtures of solids, 0 K (calculated)

HoF3 + PbF2: no products of lower energy found

TiBr4 + CoBr2: no products of lower energy found

CaCl2 + EuCl2: no products of lower energy found

Lu2S3 + PdS2: no products of lower energy found

IrBr3 + In -> Ir + InBr3
Formation energies (kcal/mol): IrBr3 -34; In 0; Ir 0; InBr3 -91.
ΔE = 1×(0) + 1×(-91) − 1×(-34) − 1×(0) = -57 ± 2 kcal/mol

ZnF2 + RhF3: no products of lower energy found

Li2Se + Pd: no products of lower energy found

HoI3 + Ir: no products of lower energy found

Ga2Se3 + Yb2Se3: no products of lower energy found

PbCl2 + Cr -> Pb + CrCl2
Formation energies (kcal/mol): PbCl2 -85.7; Cr 0.0; Pb 0.0; CrCl2 -96.5.
ΔE = 1×(0.0) + 1×(-96.5) − 1×(-85.7) − 1×(0.0) ≈ -11 ± 1.8 kcal/mol

---

Coordination of Ho by F alone, 33 crystal sites

| neighbours | share |
| --- | --- |
| 5 | 6% |
| 6 | 12% |
| 7 | 27% |
| 8 | 36% |
| 9 | 9% |
| 11 | 9% |

---

Lowest-energy products of mixtures of solids, 0 K

HoF3 + FeF3: no products of lower energy found
Sb2S3 + PtS2: no products of lower energy found
NiF2 + W: no products of lower energy found
3 CuS + 3 Ni → Cu + Cu2S + Ni3S2   -34 ± 7 kcal/mol
CsI + Pd: no products of lower energy found
ScBr3 + InBr3: no products of lower energy found
YbBr3 + BBr3: no products of lower energy found
GdBr3 + Pa: no products of lower energy found

---

HoF3 + CoF3: no products of lower energy found

Gd2S3 + Cd: no products of lower energy found

---

Crystal structures (±0.05 eV/atom)

### HoFe2
Space group Fd-3m (No. 227), 24 atoms in the conventional cell, origin choice 2
Cell: a = 7.267 Å
Ho ×8 at 0.1250 0.1250 0.1250; neighbours 12 Fe at 3.01 Å, 4 Ho at 3.15 Å
Fe ×16 at 0.7500 0.5000 0.7500; neighbours 6 Fe at 2.57 Å, 6 Ho at 3.01 Å
Volume 48.0 Å³ per formula unit, formation energy -0.082 eV/atom
Same arrangement of atoms: CaPd2, ThAl2, UAl2, TaCo2

---

### Ca5Ga2N4
Space group Cmce (No. 64), 44 atoms in the conventional cell
Cell: a = 4.839 Å, b = 11.134 Å, c = 14.290 Å
Ca ×8 at 0.5000 0.1165 0.8264; neighbours 4 N at 2.46–2.50 Å
Ca ×4 at 0.5000 0.0000 0.5000; neighbours 4 N at 2.41–2.45 Å
Ca ×8 at 0.5000 0.2716 0.5802; neighbours 4 N at 2.40–2.45 Å
Ga ×8 at 0.0000 0.0933 0.1923; neighbours 2 N at 1.96–1.99 Å
N ×8 at 0.5000 0.4203 0.1566; neighbours 1 Ga at 1.99 Å, 5 Ca at 2.40–2.47 Å
N ×8 at 0.5000 0.3059 0.9199; neighbours 1 Ga at 1.96 Å, 5 Ca at 2.45–2.50 Å
Volume 192.5 Å³ per formula unit, formation energy -0.825 eV/atom

---

Crystal structure (±5 kJ/mol per atom)

HoFeSi
Space group P4/nmm (No. 129), 6 atoms in the conventional cell, origin choice 2
Cell: a = 4.018 Å, c = 6.423 Å
Ho ×2 at 0.7500 0.7500 0.3179
Fe ×2 at 0.7500 0.2500 0.0000
Si ×2 at 0.7500 0.7500 0.8131
Volume 51.8 Å³ per formula unit, formation energy -178 kJ/mol
Same arrangement of atoms: PrFeSi

---

HoFe2 polymorphs (±7 meV/atom)

A) P6_3/mmc, 48.2 Å³ per formula unit, relative energy 17 meV/atom; a = 5.151 Å, c = 8.393 Å
   Ho (0.333, 0.667, 0.437): 12 Fe at 3.02 Å, 4 Ho at 3.15 Å
   Fe (0.000, 0.000, 0.500): 6 Fe at 2.56 Å, 6 Ho at 3.02 Å
   Fe (0.835, 0.165, 0.250): 6 Fe at 2.55–2.60 Å, 6 Ho at 3.02 Å

B) Fd-3m, 48.0 Å³ per formula unit, relative energy 0 meV/atom; a = 7.267 Å; origin choice 2
   Ho (0.125, 0.125, 0.125): 12 Fe at 3.01 Å, 4 Ho at 3.15 Å
   Fe (0.750, 0.500, 0.750): 6 Fe at 2.57 Å, 6 Ho at 3.01 Å

---

Ho2FeSi2 polymorphs (±0.8 kcal/mol)

A) C2/m, 92.2 Å³ per formula unit, energy above the lowest 0.0 kcal/mol
   Ho: 7 Si at 2.86–3.25 Å, 4 Fe at 2.94–3.08 Å, 7 Ho at 3.42–4.11 Å
   Ho: 6 Si at 2.84–3.13 Å, 2 Fe at 3.21 Å, 9 Ho at 3.44–4.11 Å
   Fe: 4 Si at 2.33–2.48 Å, 6 Ho at 2.94–3.21 Å, 2 Fe at 3.07 Å
   Si: 3 Fe at 2.33–2.36 Å, 6 Ho at 2.84–3.25 Å
   Si: 1 Fe at 2.48 Å, 1 Si at 2.50 Å, 7 Ho at 2.86–3.13 Å
B) P-3m1, 99.8 Å³ per formula unit, energy above the lowest 30.7 kcal/mol
   Ho: 4 Si at 2.83–3.04 Å, 3 Fe at 3.27 Å, 9 Ho at 3.68–3.86 Å
   Fe: 6 Si at 2.32 Å, 6 Ho at 3.27 Å
   Si: 3 Fe at 2.32 Å, 3 Si at 2.58 Å, 4 Ho at 2.83–3.04 Å